Mixtures of solids and their lowest-energy products at 0 K (computed, from a machine-learned potential)

Sc2S3 + Ir: no products of lower energy found

3 SiSe2 + 4 Y ⟶ 3 Si + 2 Y2Se3
Formation energies (eV): SiSe2 -1.569; Y 0.000; Si 0.000; Y2Se3 -10.983.
ΔE = 3×(0.000) + 2×(-10.983) − 3×(-1.569) − 4×(0.000) ≈ -17.26 ± 0.5 eV

2 K2Se + PtSe2 ⟶ 2 KSe + K2PtSe2
Formation energies (eV): K2Se -3.84; PtSe2 -1.18; KSe -2.24; K2PtSe2 -5.06.
ΔE = 2×(-2.24) + 1×(-5.06) − 2×(-3.84) − 1×(-1.18) = -0.68 ± 0.3 eV

AsCl5 + OsCl4: no products of lower energy found

In2S3 + 2 Nd ⟶ 2 In + Nd2S3
Formation energies (eV): In2S3 -3.71; Nd 0.00; In 0.00; Nd2S3 -12.11.
ΔE = 2×(0.00) + 1×(-12.11) − 1×(-3.71) − 2×(0.00) = -8.40 ± 0.2 eV

EuTe + Ag2Te: no products of lower energy found

PmI3 + AgI: no products of lower energy found

SnSe2 + PbSe: no products of lower energy found

Ta2O5 + CO2: no products of lower energy found

BeO + As2O5: no products of lower energy found

* * *

Gd2O3 + Fe2O3 → 2 GdFeO3   -64 ± 16 kJ/mol
3 CrO3 + Fe2O3 → Cr3Fe2O12   -29 ± 30 kJ/mol
SiCl4 + CeCl3: no products of lower energy found
3 GeO2 + 4 Al → 3 Ge + 2 Al2O3   -1630 ± 20 kJ/mol
PdCl2 + ErCl3: no products of lower energy found
IrI3 + Sm → Ir + SmI3   -517 ± 10 kJ/mol
PaCl5 + Au: no products of lower energy found
Yb2O3 + Sn: no products of lower energy found
Ga2S3 + EuS → EuGa2S4   -59 ± 15 kJ/mol
4 BF3 + 3 U → 4 B + 3 UF4   -1085 ± 40 kJ/mol